Relaxed crystal structures (calculated, from a machine-learned potential, ±0.05 eV per atom)

### TmSeO3
Space group P2_1/c (No. 14), 40 atoms in the conventional cell
Cell: a = 5.827 Å, b = 12.202 Å, c = 8.795 Å, β = 105.38 °
Tm ×4; neighbours 7 O at 2.14–2.42 Å
Tm ×4; neighbours 6 O at 2.07–2.43 Å
Se ×4; neighbours 3 O at 1.69–1.71 Å
Se ×4; neighbours 2 O at 1.76–1.79 Å
O ×4; neighbours 1 Se at 1.70 Å, 2 Tm at 2.30–2.42 Å
O ×4; neighbours 1 Se at 1.76 Å, 2 Tm at 2.30–2.32 Å
O ×4; neighbours 1 Se at 1.71 Å, 2 Tm at 2.31–2.43 Å
O ×4; neighbours 1 Se at 1.69 Å, 2 Tm at 2.29–2.35 Å
O ×4; neighbours 3 Tm at 2.07–2.22 Å
O ×4; neighbours 1 Se at 1.79 Å, 2 Tm at 2.30–2.36 Å
Volume 75.4 Å³ per formula unit, formation energy -11.77 eV per formula unit

---

### Ag2PdH6N2S2O6
Space group P2_1/c (No. 14), 38 atoms in the conventional cell
Cell: a = 6.998 Å, b = 5.818 Å, c = 10.269 Å, β = 107.99 °
Ag ×4; neighbours 4 O at 2.30–2.47 Å
H ×4; neighbours 1 N at 1.02 Å
H ×4; neighbours 1 N at 1.02 Å
H ×4; neighbours 1 N at 1.02 Å
Pd ×2; neighbours 2 N at 2.05 Å, 2 S at 2.29 Å
S ×4; neighbours 3 O at 1.49–1.51 Å, 1 Pd at 2.29 Å
N ×4; neighbours 3 H at 1.02 Å, 1 Pd at 2.05 Å
O ×4; neighbours 1 S at 1.51 Å, 2 Ag at 2.31–2.47 Å
O ×4; neighbours 1 S at 1.49 Å, 1 Ag at 2.30 Å
O ×4; neighbours 1 S at 1.49 Å, 1 Ag at 2.43 Å
Volume 198.8 Å³ per formula unit, formation energy -14.65 eV per formula unit

---

### NaFeBO3
Space group P-1 (No. 2), 12 atoms in the conventional cell
Cell: a = 5.014 Å, b = 5.022 Å, c = 5.625 Å, α = 84.44 °, β = 80.15 °, γ = 61.34 °
Na ×2; neighbours 9 O at 2.41–3.03 Å
Fe ×1; neighbours 6 O at 2.03–2.20 Å
Fe ×1; neighbours 6 O at 2.02–2.22 Å
B ×2; neighbours 3 O at 1.37 Å
O ×2; neighbours 1 B at 1.38 Å, 2 Fe at 2.02–2.16 Å, 3 Na at 2.41–3.03 Å
O ×2; neighbours 1 B at 1.38 Å, 2 Fe at 2.03–2.22 Å, 3 Na at 2.51–2.69 Å
O ×2; neighbours 1 B at 1.37 Å, 2 Fe at 2.15–2.20 Å, 3 Na at 2.46–2.62 Å
Volume 61.2 Å³ per formula unit, formation energy -12.81 eV per formula unit

---

### Sm3Sc2Al3O12
Space group Ia-3d (No. 230), 160 atoms in the conventional cell
Cell: a = 12.441 Å
Sm ×24; neighbours 8 O at 2.38–2.49 Å
Sc ×16; neighbours 6 O at 2.10 Å
Al ×24; neighbours 4 O at 1.77 Å
O ×96; neighbours 1 Al at 1.77 Å, 1 Sc at 2.10 Å, 2 Sm at 2.38–2.49 Å
Volume 240.7 Å³ per formula unit, formation energy -75.77 eV per formula unit
Same arrangement of atoms: Ca3Ga2Ge3O12, Na3Li3Fe2F12, Na3Li3V2F12, Na3Ni2Ge3O12

---

### Li4CrFe4Ti4O18
Space group P2_1/c (No. 14), 62 atoms in the conventional cell
Cell: a = 2.895 Å, b = 24.599 Å, c = 9.121 Å, β = 90.09 °
Li ×4; neighbours 5 O at 2.05–2.20 Å
Li ×4; neighbours 4 O at 2.10–2.24 Å
Ti ×4; neighbours 6 O at 1.87–2.07 Å, 2 Ti at 2.90 Å
Ti ×4; neighbours 6 O at 1.90–2.07 Å, 2 Ti at 2.90 Å
Cr ×2; neighbours 6 O at 1.89–1.98 Å
Fe ×4; neighbours 5 O at 1.91–1.99 Å
Fe ×4; neighbours 6 O at 1.96–2.10 Å
O ×4; neighbours 1 Cr at 1.89 Å, 2 Fe at 1.96 Å
O ×4; neighbours 2 Ti at 1.88–1.90 Å, 2 Li at 2.07–2.20 Å
O ×4; neighbours 3 Ti at 2.04–2.07 Å, 2 Li at 2.10–2.13 Å
O ×4; neighbours 3 Fe at 1.96–1.99 Å, 2 Li at 2.20–2.24 Å
O ×4; neighbours 1 Fe at 1.91 Å, 2 Ti at 1.97 Å
O ×4; neighbours 2 Cr at 1.91–1.98 Å, 2 Li at 2.05 Å, 1 Fe at 2.10 Å
O ×4; neighbours 1 Ti at 1.91 Å, 2 Fe at 1.97 Å
O ×4; neighbours 3 Ti at 1.90–2.04 Å
O ×4; neighbours 1 Ti at 1.87 Å, 2 Fe at 2.02 Å, 1 Li at 2.13 Å
Volume 324.8 Å³ per formula unit, formation energy -74.70 eV per formula unit

---

### Na7MgNbO6
Space group P1 (No. 1), 15 atoms in the conventional cell
Cell: a = 5.757 Å, b = 6.074 Å, c = 7.356 Å, α = 74.17 °, β = 89.76 °, γ = 72.31 °
Na ×1; neighbours 3 O at 2.30–2.49 Å
Na ×1; neighbours 4 O at 2.18–2.81 Å
Na ×1; neighbours 4 O at 2.23–2.44 Å
Na ×1; neighbours 3 O at 2.19–2.35 Å
Na ×1; neighbours 5 O at 2.35–2.57 Å
Na ×1; neighbours 3 O at 2.19–2.37 Å
Na ×1; neighbours 5 O at 2.34–2.79 Å
Mg ×1; neighbours 3 O at 1.93–2.27 Å
Nb ×1; neighbours 5 O at 1.87–1.99 Å
O ×1; neighbours 1 Nb at 1.96 Å, 1 Mg at 2.27 Å, 4 Na at 2.37–2.81 Å
O ×1; neighbours 1 Nb at 1.87 Å, 5 Na at 2.32–2.80 Å
O ×1; neighbours 1 Nb at 1.97 Å, 5 Na at 2.27–2.79 Å
O ×1; neighbours 1 Mg at 1.93 Å, 5 Na at 2.19–2.36 Å
O ×1; neighbours 1 Nb at 1.97 Å, 1 Mg at 2.04 Å, 3 Na at 2.35–2.46 Å
O ×1; neighbours 1 Nb at 1.99 Å, 5 Na at 2.18–2.63 Å
Volume 234.9 Å³ per formula unit, formation energy -27.30 eV per formula unit